Crystal structures of CaU2Si2O17 (calculated, ±3 kcal/mol)

a) P2_1/c, 314.2 Å³ per formula unit, relative energy 0.0 kcal/mol; a = 6.789 Å, b = 14.566 Å, c = 12.714 Å, β = 91.7 °
   Ca: 6 O at 2.13–2.61 Å
   U: 7 O at 1.82–2.61 Å
   Si: 3 to 4 O at 1.53–1.68 Å
   O: 0 to 2 U at 1.82–2.61 Å, 0 to 1 Ca at 2.13–2.61 Å, 0 to 1 Si at 1.53–1.68 Å, 0 to 2 O at 1.20–1.27 Å
b) P2_1/c, 336.8 Å³ per formula unit, relative energy 29.0 kcal/mol; a = 6.738 Å, b = 14.238 Å, c = 14.045 Å, β = 90.4 °
   Ca: 7 O at 2.14–3.00 Å
   U: 7 O at 1.78–2.54 Å
   Si: 3 to 4 O at 1.53–1.66 Å
   O: 0 to 2 U at 1.78–2.54 Å, 0 to 1 Ca at 2.14–3.00 Å, 0 to 1 Si at 1.53–1.66 Å, 0 to 1 O at 1.20 Å

* * *

Relaxed crystal structure (±4 kJ/mol per atom)

Ca3UO6
Space group P2_1/c (No. 14), 20 atoms in the conventional cell
Cell: a = 5.699 Å, b = 5.945 Å, c = 9.974 Å, β = 124.04 °
Ca ×4 at 0.7755 0.4452 0.2590; neighbours 7 O at 2.33–2.83 Å
Ca ×2 at 0.0000 0.5000 0.0000; neighbours 6 O at 2.28–2.38 Å
U ×2 at 0.5000 0.5000 0.5000; neighbours 6 O at 2.05–2.09 Å
O ×4 at 0.6030 0.4302 0.7324; neighbours 1 U at 2.09 Å, 3 Ca at 2.33–2.39 Å
O ×4 at 0.8507 0.1787 0.0550; neighbours 1 U at 2.05 Å, 4 Ca at 2.28–2.83 Å
O ×4 at 0.7590 0.7852 0.5822; neighbours 1 U at 2.09 Å, 3 Ca at 2.33–2.59 Å
Volume 140.0 Å³ per formula unit, formation energy −3321 kJ/mol